## Mixtures of solids and their lowest-energy products at 0 K (computed, from a machine-learned potential)

2 Gd2O3 + PdO → PdGd4O7   -19 ± 19 kJ/mol
CuF2 + 2 TlF → Tl2CuF4   -22 ± 5 kJ/mol
Al2Te3 + 6 K → 2 Al + 3 K2Te   -757 ± 40 kJ/mol
Pr2O3 + Sc2O3 → 2 PrScO3   -45 ± 16 kJ/mol
YF3 + In: no products of lower energy found
NdN + Zn3N2: no products of lower energy found
SnS2 + 2 Be → Sn + 2 BeS   -366 ± 16 kJ/mol
CoO + Eu2O3: no products of lower energy found
ErF3 + InF3: no products of lower energy found
ZnO + Sc2O3: no products of lower energy found

---

PbCl2 + HgCl2: no products of lower energy found

GeCl4 + AuCl3: no products of lower energy found

RuBr3 + KBr: no products of lower energy found

FeCl3 + 3 Li -> Fe + 3 LiCl
Formation energies (kcal/mol): FeCl3 −98; Li 0; Fe 0; LiCl −98.
ΔE = 1×(0) + 3×(−98) − 1×(−98) − 3×(0) = −196 ± 3 kcal/mol

Np2O5 + Ga2O3: no products of lower energy found

KI + Pb: no products of lower energy found